Relaxed crystal structures (calculated, ±0.03 eV per atom)

### MgEr2Cr2O8
Space group C2 (No. 5), 26 atoms in the conventional cell
Cell: a = 6.418 Å, b = 14.177 Å, c = 4.942 Å, β = 129.18 °
Er ×2 at 0.5000 0.3293 0.0000; neighbours 6 O at 2.18–2.26 Å
Er ×2 at 0.5000 0.6550 0.5000; neighbours 6 O at 2.16–2.39 Å
Mg ×2 at 0.0000 0.4829 0.5000; neighbours 4 O at 1.94–1.98 Å
Cr ×2 at 0.0000 0.3171 0.0000; neighbours 6 O at 1.85–2.17 Å
Cr ×2 at 0.0000 0.6790 0.5000; neighbours 6 O at 1.84–2.09 Å
O ×4 at 0.8298 0.4051 0.0762; neighbours 1 Cr at 1.85 Å, 1 Mg at 1.98 Å, 1 Er at 2.18 Å
O ×4 at 0.7655 0.7157 0.0268; neighbours 2 Cr at 1.89–2.17 Å, 2 Er at 2.19–2.26 Å
O ×4 at 0.2052 0.5859 0.5109; neighbours 1 Cr at 1.84 Å, 1 Mg at 1.94 Å, 1 Er at 2.16 Å
O ×4 at 0.2383 0.2765 0.4617; neighbours 2 Cr at 1.86–2.09 Å, 2 Er at 2.19–2.39 Å
Volume 174.3 Å³ per formula unit, formation energy -36.67 eV per formula unit

### NaNi4P3O12
Space group Cmc2_1 (No. 36), 80 atoms in the conventional cell
Cell: a = 6.344 Å, b = 14.776 Å, c = 9.748 Å
Na ×4 at 0.0000 0.9706 0.2595; neighbours 6 O at 2.40–2.67 Å
Ni ×4 at 0.0000 0.6307 0.5616; neighbours 6 O at 1.95–2.33 Å
Ni ×4 at 0.5000 0.8740 0.4399; neighbours 5 O at 1.96–2.15 Å
Ni ×8 at 0.7536 0.6997 0.2496; neighbours 5 O at 1.94–2.08 Å
P ×4 at 0.0000 0.8133 0.0348; neighbours 4 O at 1.50–1.59 Å
P ×4 at 0.5000 0.6878 0.9631; neighbours 4 O at 1.50–1.59 Å
P ×4 at 0.5000 0.9773 0.7043; neighbours 4 O at 1.53–1.55 Å
O ×4 at 0.5000 0.7135 0.3792; neighbours 1 P at 1.57 Å, 2 Ni at 2.06 Å
O ×4 at 0.0000 0.7837 0.6183; neighbours 1 P at 1.57 Å, 3 Ni at 2.07–2.33 Å
O ×4 at 0.0000 0.7180 0.1111; neighbours 1 P at 1.59 Å, 3 Ni at 2.08–2.15 Å
O ×4 at 0.5000 0.7828 0.8868; neighbours 1 P at 1.59 Å, 3 Ni at 2.07–2.13 Å
O ×8 at 0.2018 0.5699 0.2529; neighbours 1 P at 1.53 Å, 1 Ni at 1.94 Å, 1 Na at 2.40 Å
O ×4 at 0.5000 0.9237 0.2528; neighbours 1 P at 1.54 Å, 2 Ni at 1.97–2.03 Å
O ×8 at 0.1929 0.8637 0.4220; neighbours 1 P at 1.50 Å, 1 Ni at 1.96 Å, 1 Na at 2.55 Å
O ×8 at 0.6931 0.6354 0.5764; neighbours 1 P at 1.50 Å, 1 Ni at 1.95 Å, 1 Na at 2.67 Å
O ×4 at 0.0000 0.5113 0.0464; neighbours 1 P at 1.55 Å, 2 Ni at 1.99–2.10 Å
Volume 228.4 Å³ per formula unit, formation energy -41.72 eV per formula unit

### Rb2SbF5
Space group P2_12_12_1 (No. 19), 32 atoms in the conventional cell
Cell: a = 5.793 Å, b = 9.340 Å, c = 11.758 Å
Rb ×4 at 0.0185 0.2506 0.7164; neighbours 8 F at 2.76–3.46 Å
Rb ×4 at 0.9832 0.8607 0.4339; neighbours 9 F at 2.69–3.10 Å
Sb ×4 at 0.0202 0.9488 0.0579; neighbours 5 F at 1.95–2.15 Å
F ×4 at 0.0097 0.1089 0.9263; neighbours 1 Sb at 2.15 Å, 4 Rb at 2.80–2.95 Å
F ×4 at 0.2546 0.0794 0.1419; neighbours 1 Sb at 2.08 Å, 4 Rb at 2.76–3.46 Å
F ×4 at 0.3115 0.4100 0.8757; neighbours 1 Sb at 1.95 Å, 3 Rb at 2.85–2.93 Å
F ×4 at 0.2074 0.6251 0.0015; neighbours 1 Sb at 2.06 Å, 3 Rb at 2.81–3.20 Å
F ×4 at 0.9546 0.8466 0.2059; neighbours 1 Sb at 2.02 Å, 3 Rb at 2.69–3.19 Å
Volume 159.0 Å³ per formula unit, formation energy -22.02 eV per formula unit

### LiFe2F5
Space group P2_1/c (No. 14), 32 atoms in the conventional cell
Cell: a = 8.861 Å, b = 6.724 Å, c = 6.014 Å, β = 90.37 °
Li ×4 at 0.3768 0.1072 0.6074; neighbours 5 F at 1.86–2.17 Å
Fe ×4 at 0.3512 0.6394 0.5469; neighbours 7 F at 2.01–2.18 Å
Fe ×4 at 0.0274 0.6170 0.2476; neighbours 7 F at 2.04–2.38 Å
F ×4 at 0.4067 0.3485 0.4626; neighbours 2 Li at 1.86–2.17 Å, 2 Fe at 2.08–2.15 Å
F ×4 at 0.4021 0.9135 0.3678; neighbours 2 Li at 1.96 Å, 2 Fe at 2.01–2.18 Å
F ×4 at 0.2583 0.6107 0.2260; neighbours 1 Li at 1.94 Å, 3 Fe at 2.05–2.16 Å
F ×4 at 0.0687 0.3405 0.0669; neighbours 3 Fe at 2.06–2.19 Å
F ×4 at 0.1177 0.9237 0.1029; neighbours 4 Fe at 2.04–2.38 Å
Volume 89.6 Å³ per formula unit, formation energy -20.64 eV per formula unit

### BaFe2P2O7F2
Space group Pmmn (No. 59), 28 atoms in the conventional cell, origin choice 2
Cell: a = 6.842 Å, b = 11.781 Å, c = 4.562 Å
Ba ×2 at 0.7500 0.7500 0.8906; neighbours 8 O at 2.69–3.59 Å, 4 F at 2.71–2.88 Å
Fe ×4 at 0.0000 0.5000 0.5000; neighbours 4 O at 2.02–2.13 Å, 2 F at 2.25 Å
P ×4 at 0.7500 0.3742 0.0117; neighbours 4 O at 1.51–1.60 Å
O ×2 at 0.2500 0.7500 0.1326; neighbours 2 P at 1.60 Å, 2 Ba at 3.59 Å
O ×4 at 0.2500 0.9527 0.2505; neighbours 1 P at 1.51 Å, 2 Fe at 2.13 Å, 1 Ba at 3.56 Å
O ×8 at 0.4349 0.8833 0.8088; neighbours 1 P at 1.51 Å, 1 Fe at 2.02 Å, 1 Ba at 2.69 Å
F ×4 at 0.2500 0.3872 0.6318; neighbours 2 Fe at 2.25 Å, 2 Ba at 2.71–2.88 Å
Volume 183.9 Å³ per formula unit, formation energy -37.54 eV per formula unit

### Li2NiSiO4
Space group P3_1 (No. 144), 24 atoms in the conventional cell
Cell: a = 4.934 Å, c = 11.281 Å
Li ×3 at 0.2395 0.2111 0.4153; neighbours 4 O at 1.89–2.03 Å
Li ×3 at 0.3206 0.4591 0.9200; neighbours 4 O at 1.90–2.00 Å
Si ×3 at 0.8588 0.5087 0.3323; neighbours 4 O at 1.63–1.64 Å
Ni ×3 at 0.1108 0.8186 0.8421; neighbours 4 O at 1.96–2.01 Å
O ×3 at 0.3472 0.1769 0.0355; neighbours 1 Si at 1.64 Å, 2 Li at 1.96–2.03 Å, 1 Ni at 1.99 Å
O ×3 at 0.9951 0.7576 0.4414; neighbours 1 Si at 1.63 Å, 2 Li at 1.90–1.96 Å, 1 Ni at 1.98 Å
O ×3 at 0.5191 0.4566 0.2929; neighbours 1 Si at 1.63 Å, 2 Li at 1.90–2.00 Å, 1 Ni at 1.96 Å
O ×3 at 0.5383 0.8986 0.8871; neighbours 1 Si at 1.63 Å, 2 Li at 1.89–1.91 Å, 1 Ni at 2.01 Å
Volume 79.3 Å³ per formula unit, formation energy -18.93 eV per formula unit